# Mixtures of solids and their lowest-energy products at 0 K (calculated, from a machine-learned potential)

AcCl3 + Fe: no products of lower energy found
6 MnO + 3 Ti ⟶ 5 Mn + Ti2O3 + MnTiO3   -5.57 ± 0.3 eV
2 NiO + Np ⟶ 2 Ni + NpO2   -6.11 ± 0.1 eV
Sb2O5 + Au: no products of lower energy found
Ce2Te3 + Pu ⟶ 2 CeTe + PuTe   -0.91 ± 0.2 eV
Ga2O3 + 3 Ce2O3 ⟶ Ga + Ce5O9 + CeGaO3   -0.96 ± 0.4 eV